# Relaxed crystal structure (computed, ±0.05 eV/atom)

### Mg7Si4
Space group P1 (No. 1), 22 atoms in the conventional cell
Cell: a = 5.259 Å, b = 5.946 Å, c = 13.897 Å, α = 99.04 °, β = 93.48 °, γ = 90.76 °
Mg ×1 at 0.9810 0.9057 0.7395
Mg ×1 at 0.2181 0.4444 0.8436
Mg ×1 at 0.3896 0.1363 0.6289
Mg ×1 at 0.4692 0.6294 0.6493
Mg ×1 at 0.2783 0.5491 0.0637
Mg ×1 at 0.3900 0.3004 0.4188
Mg ×1 at 0.6361 0.8604 0.3025
Mg ×1 at 0.9069 0.6028 0.4970
Mg ×1 at 0.7330 0.7318 0.9317
Mg ×1 at 0.7569 0.2554 0.9832
Mg ×1 at 0.2324 0.9953 0.9559
Mg ×1 at 0.0883 0.0746 0.1778
Mg ×1 at 0.1440 0.6151 0.2889
Mg ×1 at 0.8809 0.0804 0.5042
Si ×1 at 0.5559 0.9817 0.1105
Si ×1 at 0.5022 0.9892 0.7982
Si ×1 at 0.7020 0.3575 0.7916
Si ×1 at 0.5788 0.3656 0.2144
Si ×1 at 0.8109 0.6388 0.1305
Si ×1 at 0.3994 0.8120 0.4709
Si ×1 at 0.9680 0.4113 0.6594
Si ×1 at 0.8779 0.2702 0.3431
Volume 214.2 Å³ per formula unit, formation energy 0.014 eV/atom


# Relaxed crystal structures

### Mg3Si
Space group Pmm2 (No. 25), 4 atoms in the conventional cell
Cell: a = 3.122 Å, b = 4.840 Å, c = 5.195 Å
Mg ×1 at 0.5000 0.0000 0.6707
Mg ×1 at 0.5000 0.5000 0.3240
Mg ×1 at 0.0000 0.5000 0.8401
Si ×1 at 0.0000 0.0000 0.1652
Volume 78.5 Å³ per formula unit, formation energy 0.101 eV/atom

### Mg6Si5
Space group P1 (No. 1), 22 atoms in the conventional cell
Cell: a = 4.426 Å, b = 6.916 Å, c = 14.256 Å, α = 90.04 °, β = 95.45 °, γ = 97.76 °
Mg ×1 at 0.9095 0.6873 0.0236
Mg ×1 at 0.7426 0.6734 0.4994
Mg ×1 at 0.1495 0.4967 0.3513
Mg ×1 at 0.3495 0.8077 0.6499
Mg ×1 at 0.1352 0.1315 0.7784
Mg ×1 at 0.4632 0.5258 0.1677
Mg ×1 at 0.2269 0.9746 0.4277
Mg ×1 at 0.2056 0.3774 0.5727
Mg ×1 at 0.6077 0.9310 0.8868
Mg ×1 at 0.5668 0.9768 0.1138
Mg ×1 at 0.1226 0.2015 0.0118
Mg ×1 at 0.7363 0.3914 0.8616
Si ×1 at 0.7832 0.0475 0.5581
Si ×1 at 0.6572 0.2969 0.4465
Si ×1 at 0.1503 0.1727 0.2117
Si ×1 at 0.3232 0.5563 0.9352
Si ×1 at 0.8090 0.5632 0.6779
Si ×1 at 0.6882 0.7965 0.3233
Si ×1 at 0.0335 0.7867 0.2029
Si ×1 at 0.6310 0.2187 0.6906
Si ×1 at 0.0481 0.7465 0.8160
Si ×1 at 0.6644 0.1434 0.2969
Volume 215.2 Å³ per formula unit, formation energy 0.098 eV/atom

### MgSi2
Space group P1 (No. 1), 12 atoms in the conventional cell
Cell: a = 5.193 Å, b = 5.513 Å, c = 8.792 Å, α = 75.98 °, β = 79.68 °, γ = 66.62 °
Mg ×1 at 0.8634 0.6916 0.7922
Mg ×1 at 0.1550 0.6448 0.0738
Mg ×1 at 0.5913 0.6966 0.4719
Mg ×1 at 0.4831 0.3205 0.7921
Si ×1 at 0.2895 0.0461 0.1846
Si ×1 at 0.3117 0.8744 0.7761
Si ×1 at 0.9601 0.9713 0.3982
Si ×1 at 0.1878 0.4875 0.5001
Si ×1 at 0.6521 0.6290 0.1543
Si ×1 at 0.0372 0.1915 0.9523
Si ×1 at 0.5066 0.2745 0.2985
Si ×1 at 0.9619 0.1724 0.6060
Volume 55.8 Å³ per formula unit, formation energy 0.137 eV/atom

### Mg2Si3
Space group C2/m (No. 12), 40 atoms in the conventional cell
Cell: a = 11.943 Å, b = 3.861 Å, c = 15.922 Å, β = 98.09 °
Mg ×4 at 0.3635 0.5000 0.9966
Mg ×4 at 0.1433 0.5000 0.5038
Mg ×4 at 0.1185 0.0000 0.1933
Mg ×4 at 0.4925 0.0000 0.3026
Si ×4 at 0.3528 0.5000 0.2141
Si ×4 at 0.1696 0.0000 0.3702
Si ×4 at 0.3243 0.0000 0.1221
Si ×4 at 0.2904 0.5000 0.3492
Si ×4 at 0.0142 0.0000 0.5755
Si ×4 at 0.4864 0.0000 0.9205
Volume 90.9 Å³ per formula unit, formation energy 0.128 eV/atom

### MgSi2
Space group P1 (No. 1), 12 atoms in the conventional cell
Cell: a = 3.672 Å, b = 5.368 Å, c = 11.673 Å, α = 84.15 °, β = 86.51 °, γ = 85.15 °
Mg ×1 at 0.1702 0.9715 0.0568
Mg ×1 at 0.6869 0.4926 0.9449
Mg ×1 at 0.1971 0.3176 0.7230
Mg ×1 at 0.6054 0.6976 0.2780
Si ×1 at 0.2148 0.7883 0.8019
Si ×1 at 0.6465 0.2080 0.1974
Si ×1 at 0.5641 0.1506 0.3994
Si ×1 at 0.2626 0.8616 0.5998
Si ×1 at 0.1393 0.4738 0.1319
Si ×1 at 0.6856 0.0268 0.8671
Si ×1 at 0.0255 0.2860 0.4983
Si ×1 at 0.8025 0.7254 0.5012
Volume 56.9 Å³ per formula unit, formation energy 0.120 eV/atom

### MgSi
Space group Cm (No. 8), 24 atoms in the conventional cell
Cell: a = 11.849 Å, b = 3.883 Å, c = 10.160 Å, β = 99.62 °
Mg ×2 at 0.9675 0.5000 0.8455
Mg ×2 at 0.9044 0.5000 0.1342
Mg ×2 at 0.5520 0.5000 0.3535
Mg ×2 at 0.7780 0.0000 0.6631
Mg ×2 at 0.6851 0.0000 0.1373
Mg ×2 at 0.6841 0.5000 0.8825
Si ×2 at 0.9533 0.5000 0.5816
Si ×2 at 0.7248 0.0000 0.4025
Si ×2 at 0.8336 0.0000 0.9449
Si ×2 at 0.5328 0.5000 0.0545
Si ×2 at 0.8373 0.5000 0.3665
Si ×2 at 0.5724 0.5000 0.6339
Volume 38.4 Å³ per formula unit, formation energy 0.047 eV/atom